Relaxed crystal structure (calculated, machine-learned potential, ±0.7 kcal/mol per atom)

Li3NiO2F2
Space group P-1 (No. 2), 16 atoms in the conventional cell
Cell: a = 4.882 Å, b = 4.918 Å, c = 5.753 Å, α = 90.67 °, β = 91.16 °, γ = 107.77 °
Li ×2 at 0.2497 0.4956 0.8826; neighbours 4 O at 1.97–2.12 Å, 2 F at 2.05–2.13 Å
Li ×2 at 0.2481 0.5041 0.3648; neighbours 4 F at 1.95–2.09 Å, 2 O at 2.05–2.07 Å
Li ×2 at 0.2476 0.0015 0.6322; neighbours 4 F at 1.98–2.07 Å, 2 O at 2.02–2.06 Å
Ni ×2 at 0.2522 0.0024 0.1105; neighbours 4 O at 1.84–1.98 Å, 2 F at 2.02–2.19 Å
O ×2 at 0.0080 0.2264 0.1106; neighbours 2 Ni at 1.85–1.88 Å, 4 Li at 2.00–2.12 Å
O ×2 at 0.4819 0.7672 0.1181; neighbours 2 Ni at 1.84–1.98 Å, 4 Li at 1.97–2.10 Å
F ×2 at 0.9973 0.7447 0.3842; neighbours 5 Li at 1.95–2.06 Å, 1 Ni at 2.19 Å
F ×2 at 0.5103 0.7553 0.6271; neighbours 5 Li at 1.98–2.13 Å, 1 Ni at 2.02 Å
Volume 65.7 Å³ per formula unit, formation energy -419 kcal/mol